Polymorphs of CaZn2V2Si2O10 (calculated, ±11 kJ/mol)

a) P1, 199.6 Å³ per formula unit, energy above the lowest 4.0 kJ/mol
   Ca: 6 O at 2.23–2.66 Å
   V: 5 to 6 O at 1.87–2.12 Å
   Zn: 4 O at 1.90–2.09 Å
   Si: 4 O at 1.60–1.69 Å
   O: 0 to 1 Si at 1.60–1.69 Å, 0 to 2 V at 1.87–2.12 Å, 0 to 1 Ca at 2.23–2.66 Å, 0 to 1 Zn at 1.90–2.09 Å

b) P1, 189.0 Å³ per formula unit, energy above the lowest 0.0 kJ/mol
   Ca: 8 O at 2.25–3.00 Å
   V: 6 O at 1.90–2.18 Å
   Zn: 4 to 5 O at 1.94–2.31 Å
   Si: 4 O at 1.60–1.66 Å
   O: 0 to 1 Si at 1.60–1.66 Å, 0 to 1 Zn at 1.94–2.31 Å, 1 to 2 V at 1.90–2.18 Å, 0 to 2 Ca at 2.25–3.00 Å


Crystal structures (±3 kJ/mol per atom)

CaZn2V2Si2O10
Space group P1 (No. 1), 17 atoms in the conventional cell
Cell: a = 5.291 Å, b = 5.457 Å, c = 7.415 Å, α = 105.05 °, β = 108.90 °, γ = 98.77 °
Ca ×1 at 0.2154 0.5752 0.6205
V ×1 at 0.4785 0.0133 0.4843
V ×1 at 0.5289 0.0236 0.0121
Zn ×1 at 0.0409 0.1280 0.7879
Zn ×1 at 0.7505 0.6601 0.1927
Si ×1 at 0.8216 0.6438 0.7824
Si ×1 at 0.1849 0.3636 0.2117
O ×1 at 0.6194 0.6644 0.9037
O ×1 at 0.7178 0.7820 0.6073
O ×1 at 0.4218 0.3654 0.1168
O ×1 at 0.2520 0.2364 0.3897
O ×1 at 0.1446 0.6560 0.3169
O ×1 at 0.8916 0.2138 0.0255
O ×1 at 0.8231 0.3456 0.6618
O ×1 at 0.1395 0.7954 0.9156
O ×1 at 0.6195 0.9695 0.2665
O ×1 at 0.3520 0.0386 0.7182
Volume 189.0 Å³ per formula unit, formation energy -4312 kJ/mol

Li3RuF6
Space group P1 (No. 1), 10 atoms in the conventional cell
Cell: a = 4.995 Å, b = 5.024 Å, c = 5.380 Å, α = 89.75 °, β = 62.71 °, γ = 60.24 °
Li ×1 at 0.4335 0.7724 0.3580
Li ×1 at 0.4080 0.3056 0.8956
Li ×1 at 0.9989 0.4991 0.5042
Ru ×1 at 0.0152 0.9920 0.9770
F ×1 at 0.8792 0.9048 0.7130
F ×1 at 0.1803 0.2264 0.7213
F ×1 at 0.1848 0.0896 0.2091
F ×1 at 0.5047 0.3940 0.2088
F ×1 at 0.5114 0.5936 0.7079
F ×1 at 0.8839 0.7223 0.2052
Volume 99.7 Å³ per formula unit, formation energy -2505 kJ/mol

KHg5Br11
Space group C2/m (No. 12), 34 atoms in the conventional cell
Cell: a = 12.051 Å, b = 14.805 Å, c = 6.698 Å, β = 118.11 °
K ×2 at 0.0000 0.0000 0.5000
Hg ×8 at 0.1848 0.1661 0.1843
Hg ×2 at 0.5000 0.0000 0.5000
Br ×4 at 0.6460 0.0000 0.9025
Br ×8 at 0.4236 0.2807 0.2070
Br ×2 at 0.5000 0.5000 0.0000
Br ×8 at 0.7044 0.8767 0.4185
Volume 527.1 Å³ per formula unit, formation energy -1197 kJ/mol

LiWP4O13
Space group P1 (No. 1), 38 atoms in the conventional cell
Cell: a = 5.106 Å, b = 7.878 Å, c = 13.161 Å, α = 94.05 °, β = 98.25 °, γ = 97.64 °
Li ×1 at 0.2781 0.4996 0.0001
Li ×1 at 0.0451 0.5944 0.4996
P ×1 at 0.0066 0.7545 0.8828
P ×1 at 0.0023 0.8855 0.3478
P ×1 at 0.7064 0.5654 0.6919
P ×1 at 0.6099 0.6767 0.1975
P ×1 at 0.4077 0.3181 0.7950
P ×1 at 0.3219 0.4364 0.3185
P ×1 at 0.0246 0.1007 0.6424
P ×1 at 0.0027 0.2470 0.1287
W ×1 at 0.5036 0.0697 0.2398
W ×1 at 0.5163 0.9268 0.7622
O ×1 at 0.8251 0.0270 0.3289
O ×1 at 0.9058 0.5975 0.7973
O ×1 at 0.7812 0.9995 0.6844
O ×1 at 0.8459 0.5639 0.6033
O ×1 at 0.0878 0.6948 0.9830
O ×1 at 0.9936 0.8019 0.4426
O ×1 at 0.9097 0.7449 0.2484
O ×1 at 0.7172 0.1678 0.1462
O ×1 at 0.7932 0.8738 0.8742
O ×1 at 0.5810 0.5399 0.1146
O ×1 at 0.5412 0.1637 0.8274
O ×1 at 0.5536 0.3808 0.7018
O ×1 at 0.5079 0.3006 0.3116
O ×1 at 0.5005 0.6893 0.6954
O ×1 at 0.4803 0.6128 0.2941
O ×1 at 0.4844 0.8369 0.1711
O ×1 at 0.4084 0.4562 0.8745
O ×1 at 0.1767 0.1046 0.1514
O ×1 at 0.2489 0.8510 0.8383
O ×1 at 0.1169 0.2478 0.7380
O ×1 at 0.9587 0.1701 0.5449
O ×1 at 0.0165 0.3177 0.0302
O ×1 at 0.2208 0.4642 0.4150
O ×1 at 0.2855 0.9659 0.3318
O ×1 at 0.0873 0.3919 0.2237
O ×1 at 0.2410 0.9816 0.6531
Volume 258.6 Å³ per formula unit, formation energy -4271 kJ/mol